# Crystal structures (computed, machine-learned potential, ±0.05 eV/atom)

EuCo2P2
Space group I4/mmm (No. 139), 10 atoms in the conventional cell
Cell: a = 3.709 Å, c = 11.529 Å
Eu ×2 at 0.0000 0.0000 0.0000; neighbours 8 P at 3.11 Å, 8 Co at 3.43 Å, 4 Eu at 3.71 Å
Co ×4 at 0.5000 0.0000 0.7500; neighbours 4 P at 2.22 Å, 4 Co at 2.62 Å, 4 Eu at 3.43 Å
P ×4 at 0.0000 0.0000 0.6445; neighbours 4 Co at 2.22 Å, 4 Eu at 3.11 Å
Volume 79.3 Å³ per formula unit, formation energy -0.899 eV/atom
Same arrangement of atoms: BaCo2As2, SrCo2As2, BaOs2P2

Eu2CoSi3
Space group P3m1 (No. 156), 6 atoms in the conventional cell
Cell: a = 3.956 Å, c = 9.229 Å
Eu ×1 at 0.3333 0.6667 0.9850; neighbours 9 Si at 3.10–3.61 Å, 3 Co at 3.16 Å, 8 Eu at 3.96–4.89 Å
Eu ×1 at 0.3333 0.6667 0.5152; neighbours 9 Si at 3.10–3.61 Å, 3 Co at 3.14 Å, 8 Eu at 3.96–4.89 Å
Co ×1 at 0.6667 0.3333 0.7487; neighbours 3 Si at 2.28 Å, 6 Eu at 3.14–3.16 Å
Si ×1 at 0.6667 0.3333 0.2881; neighbours 3 Si at 2.39 Å, 6 Eu at 3.10–3.61 Å
Si ×1 at 0.0000 0.0000 0.7509; neighbours 3 Co at 2.28 Å, 6 Eu at 3.14 Å
Si ×1 at 0.0000 0.0000 0.2121; neighbours 3 Si at 2.39 Å, 6 Eu at 3.10–3.61 Å
Volume 125.1 Å³ per formula unit, formation energy -0.399 eV/atom

EuCo2Si2
Space group I4/mmm (No. 139), 10 atoms in the conventional cell
Cell: a = 3.911 Å, c = 9.892 Å
Eu ×2 at 0.5000 0.5000 0.5000; neighbours 10 Si at 3.05–3.66 Å, 8 Co at 3.15 Å, 4 Eu at 3.91 Å
Co ×4 at 0.0000 0.5000 0.2500; neighbours 4 Si at 2.29 Å, 4 Co at 2.77 Å, 4 Eu at 3.15 Å
Si ×4 at 0.0000 0.0000 0.3698; neighbours 4 Co at 2.29 Å, 1 Si at 2.58 Å, 5 Eu at 3.05–3.66 Å
Volume 75.7 Å³ per formula unit, formation energy -0.600 eV/atom
Same arrangement of atoms: LaNi2Ge2, ZrFe2Si2, PrNi2Si2, PuCo2Si2

EuCo9Si2
Space group I4_1/amd (No. 141), 48 atoms in the conventional cell, origin choice 2
Cell: a = 9.679 Å, c = 6.284 Å
Eu ×4 at 0.5000 0.2500 0.1250; neighbours 18 Co at 3.03–3.14 Å, 4 Si at 3.38 Å
Co ×4 at 0.0000 0.2500 0.8750; neighbours 4 Si at 2.54 Å, 8 Co at 2.61 Å, 2 Eu at 3.14 Å
Co ×32 at 0.7056 0.1263 0.4356; neighbours 2 Si at 2.35–2.37 Å, 8 Co at 2.39–2.63 Å, 2 Eu at 3.03–3.11 Å
Si ×8 at 0.0000 0.5000 0.0000; neighbours 10 Co at 2.35–2.54 Å, 2 Eu at 3.38 Å
Volume 147.2 Å³ per formula unit, formation energy -0.196 eV/atom
Same arrangement of atoms: NdNi9Si2, NdCu9Al2, EuNi9Si2, SmNi9Si2

CoF3
Space group Pm-3m (No. 221), 4 atoms in the conventional cell
Cell: a = 3.781 Å
Co ×1 at 0.0000 0.0000 0.0000; neighbours 6 F at 1.89 Å
F ×3 at 0.5000 0.0000 0.0000; neighbours 2 Co at 1.89 Å
Volume 54.1 Å³ per formula unit, formation energy -2.010 eV/atom
Same arrangement of atoms: NbF3, ReO3, Pd3N

CoF2
Space group P4_2/mnm (No. 136), 6 atoms in the conventional cell
Cell: a = 4.670 Å, c = 3.166 Å
Co ×2 at 0.0000 0.0000 0.0000; neighbours 6 F at 2.01–2.05 Å
F ×4 at 0.6962 0.6962 0.0000; neighbours 3 Co at 2.01–2.05 Å
Volume 34.5 Å³ per formula unit, formation energy -2.325 eV/atom
Same arrangement of atoms: PmCl2, PbO2, NpN2, YbCl2